Crystal structure (calculated, from a machine-learned potential, ±3 kJ/mol per atom)

Ce2Zr2O7
Space group Fd-3m (No. 227), 88 atoms in the conventional cell, origin choice 2
Cell: a = 10.695 Å
Ce ×16 at 0.0000 0.7500 0.7500
Zr ×16 at 0.2500 0.2500 0.5000
O ×48 at 0.4163 0.6250 0.6250
O ×8 at 0.1250 0.6250 0.6250
Volume 152.9 Å³ per formula unit, formation energy -4093 kJ/mol
Same arrangement of atoms: Tm2Ru2O7, Bi2Os2O7, Gd2Ti2O7, Co2Sb2O7


Crystal structures (±0.7 kcal/mol per atom)

CeZr7O16
Space group P1 (No. 1), 24 atoms in the conventional cell
Cell: a = 6.838 Å, b = 7.358 Å, c = 7.389 Å, α = 90.57 °, β = 116.62 °, γ = 116.61 °
Ce ×1; neighbours 7 O at 2.14–2.37 Å
Zr ×1; neighbours 7 O at 2.04–2.31 Å
Zr ×1; neighbours 7 O at 2.05–2.27 Å
Zr ×1; neighbours 7 O at 2.07–2.26 Å
Zr ×1; neighbours 7 O at 2.01–2.26 Å
Zr ×1; neighbours 7 O at 2.05–2.29 Å
Zr ×1; neighbours 7 O at 2.07–2.26 Å
Zr ×1; neighbours 7 O at 2.05–2.25 Å
O ×1; neighbours 4 Zr at 2.17–2.27 Å
O ×1; neighbours 2 Zr at 2.01–2.14 Å, 1 Ce at 2.16 Å
O ×1; neighbours 3 Zr at 2.05–2.17 Å
O ×1; neighbours 3 Zr at 2.07–2.16 Å
O ×1; neighbours 2 Zr at 2.04–2.11 Å, 1 Ce at 2.14 Å
O ×1; neighbours 3 Zr at 2.15–2.22 Å, 1 Ce at 2.37 Å
O ×1; neighbours 4 Zr at 2.16–2.29 Å
O ×1; neighbours 3 Zr at 2.14–2.27 Å, 1 Ce at 2.30 Å
O ×1; neighbours 4 Zr at 2.16–2.31 Å
O ×1; neighbours 3 Zr at 2.12–2.26 Å, 1 Ce at 2.32 Å
O ×1; neighbours 3 Zr at 2.15–2.21 Å, 1 Ce at 2.26 Å
O ×1; neighbours 3 Zr at 2.05–2.18 Å
O ×1; neighbours 2 Zr at 2.05–2.09 Å, 1 Ce at 2.25 Å
O ×1; neighbours 3 Zr at 2.07–2.17 Å
O ×1; neighbours 3 Zr at 2.06–2.19 Å
O ×1; neighbours 4 Zr at 2.16–2.26 Å
Volume 286.6 Å³ per formula unit, formation energy -2086 kcal/mol

Ce3Zr5O16
Space group C222 (No. 21), 48 atoms in the conventional cell
Cell: a = 10.371 Å, b = 10.482 Å, c = 5.252 Å
Ce ×4; neighbours 8 O at 2.27–2.34 Å
Ce ×2; neighbours 8 O at 2.32 Å
Zr ×4; neighbours 8 O at 2.05–2.52 Å
Zr ×4; neighbours 8 O at 2.05–2.51 Å
Zr ×2; neighbours 8 O at 2.20–2.23 Å
O ×8; neighbours 3 Zr at 2.05–2.51 Å, 1 Ce at 2.31 Å
O ×8; neighbours 2 Zr at 2.06–2.39 Å, 2 Ce at 2.32–2.34 Å
O ×8; neighbours 2 Zr at 2.07–2.42 Å, 2 Ce at 2.32 Å
O ×8; neighbours 3 Zr at 2.05–2.52 Å, 1 Ce at 2.27 Å
Volume 285.5 Å³ per formula unit, formation energy -2081 kcal/mol

CeZr6O14
Space group Pmm2 (No. 25), 42 atoms in the conventional cell
Cell: a = 3.620 Å, b = 25.292 Å, c = 5.194 Å
Ce ×2; neighbours 8 O at 2.19–2.43 Å
Zr ×2; neighbours 8 O at 2.08–2.36 Å
Zr ×2; neighbours 8 O at 2.07–2.38 Å
Zr ×1; neighbours 8 O at 2.07–2.38 Å
Zr ×2; neighbours 8 O at 2.08–2.36 Å
Zr ×2; neighbours 8 O at 2.07–2.38 Å
Zr ×2; neighbours 8 O at 2.07–2.37 Å
Zr ×1; neighbours 8 O at 2.09–2.37 Å
O ×2; neighbours 4 Zr at 2.07–2.38 Å
O ×2; neighbours 4 Zr at 2.07–2.37 Å
O ×2; neighbours 4 Zr at 2.09–2.36 Å
O ×2; neighbours 4 Zr at 2.09–2.36 Å
O ×2; neighbours 2 Zr at 2.16 Å, 2 Ce at 2.36 Å
O ×2; neighbours 2 Ce at 2.19 Å, 2 Zr at 2.31 Å
O ×1; neighbours 4 Zr at 2.08–2.37 Å
O ×1; neighbours 4 Zr at 2.10–2.36 Å
O ×2; neighbours 3 Zr at 2.09–2.32 Å, 1 Ce at 2.22 Å
O ×2; neighbours 3 Zr at 2.11–2.32 Å, 1 Ce at 2.43 Å
O ×2; neighbours 3 Zr at 2.09–2.32 Å, 1 Ce at 2.22 Å
O ×2; neighbours 3 Zr at 2.11–2.33 Å, 1 Ce at 2.43 Å
O ×2; neighbours 4 Zr at 2.07–2.38 Å
O ×2; neighbours 4 Zr at 2.09–2.36 Å
O ×1; neighbours 4 Zr at 2.07–2.38 Å
O ×1; neighbours 4 Zr at 2.09–2.35 Å
Volume 237.8 Å³ per formula unit, formation energy -1822 kcal/mol

CeZr7O16
Space group Cm (No. 8), 48 atoms in the conventional cell
Cell: a = 12.651 Å, b = 7.224 Å, c = 6.331 Å, β = 110.36 °
Ce ×2; neighbours 8 O at 2.18–2.41 Å
Zr ×4; neighbours 8 O at 2.08–2.39 Å
Zr ×2; neighbours 8 O at 2.07–2.39 Å
Zr ×2; neighbours 8 O at 2.07–2.44 Å
Zr ×4; neighbours 8 O at 2.09–2.40 Å
Zr ×2; neighbours 8 O at 2.08–2.39 Å
O ×2; neighbours 3 Zr at 2.10–2.34 Å, 1 Ce at 2.18 Å
O ×2; neighbours 3 Zr at 2.10–2.39 Å, 1 Ce at 2.40 Å
O ×4; neighbours 4 Zr at 2.09–2.39 Å
O ×4; neighbours 3 Zr at 2.10–2.33 Å, 1 Ce at 2.41 Å
O ×4; neighbours 3 Zr at 2.07–2.32 Å, 1 Ce at 2.22 Å
O ×4; neighbours 4 Zr at 2.08–2.39 Å
O ×2; neighbours 4 Zr at 2.09–2.44 Å
O ×2; neighbours 4 Zr at 2.08–2.36 Å
O ×2; neighbours 4 Zr at 2.08–2.44 Å
O ×2; neighbours 4 Zr at 2.07–2.40 Å
O ×2; neighbours 3 Zr at 2.11–2.35 Å, 1 Ce at 2.40 Å
O ×2; neighbours 3 Zr at 2.11–2.30 Å, 1 Ce at 2.20 Å
Volume 271.2 Å³ per formula unit, formation energy -2083 kcal/mol

Ce4ZrO10
Space group R-3m (No. 166), 45 atoms in the conventional cell
Cell: a = 3.776 Å, c = 45.916 Å
Ce ×6; neighbours 8 O at 2.30–2.36 Å
Ce ×6; neighbours 8 O at 2.32–2.36 Å
Zr ×3; neighbours 8 O at 2.13–2.27 Å
O ×6; neighbours 1 Zr at 2.13 Å, 3 Ce at 2.32 Å
O ×6; neighbours 4 Ce at 2.32–2.36 Å
O ×6; neighbours 4 Ce at 2.32–2.35 Å
O ×6; neighbours 3 Zr at 2.27 Å, 1 Ce at 2.30 Å
O ×6; neighbours 4 Ce at 2.32–2.36 Å
Volume 189.0 Å³ per formula unit, formation energy -1309 kcal/mol
Same arrangement of atoms: Ce4SnO10, ZrU4O10, Ce4UO10

CeZr11O24
Space group P1 (No. 1), 36 atoms in the conventional cell
Cell: a = 6.801 Å, b = 7.363 Å, c = 9.531 Å, α = 93.03 °, β = 91.42 °, γ = 116.53 °
Ce ×1; neighbours 7 O at 2.14–2.36 Å
Zr ×1; neighbours 7 O at 2.05–2.28 Å
Zr ×1; neighbours 7 O at 2.06–2.25 Å
Zr ×1; neighbours 7 O at 2.06–2.26 Å
Zr ×1; neighbours 7 O at 2.05–2.27 Å
Zr ×1; neighbours 7 O at 2.06–2.25 Å
Zr ×1; neighbours 7 O at 2.05–2.26 Å
Zr ×1; neighbours 7 O at 2.06–2.25 Å
Zr ×1; neighbours 7 O at 2.06–2.27 Å
Zr ×1; neighbours 7 O at 2.06–2.26 Å
Zr ×1; neighbours 7 O at 2.01–2.25 Å
Zr ×1; neighbours 7 O at 2.04–2.26 Å
O ×1; neighbours 4 Zr at 2.16–2.26 Å
O ×1; neighbours 3 Zr at 2.07–2.16 Å
O ×1; neighbours 3 Zr at 2.06–2.17 Å
O ×1; neighbours 2 Zr at 2.06–2.08 Å, 1 Ce at 2.24 Å
O ×1; neighbours 3 Zr at 2.05–2.15 Å
O ×1; neighbours 3 Zr at 2.05–2.16 Å
O ×1; neighbours 2 Zr at 2.05–2.12 Å, 1 Ce at 2.14 Å
O ×1; neighbours 4 Zr at 2.13–2.26 Å
O ×1; neighbours 3 Zr at 2.16–2.26 Å, 1 Ce at 2.30 Å
O ×1; neighbours 3 Zr at 2.14–2.26 Å, 1 Ce at 2.36 Å
O ×1; neighbours 4 Zr at 2.17–2.25 Å
O ×1; neighbours 4 Zr at 2.17–2.27 Å
O ×1; neighbours 4 Zr at 2.15–2.27 Å
O ×1; neighbours 4 Zr at 2.15–2.26 Å
O ×1; neighbours 3 Zr at 2.14–2.22 Å, 1 Ce at 2.25 Å
O ×1; neighbours 3 Zr at 2.12–2.25 Å, 1 Ce at 2.32 Å
O ×1; neighbours 4 Zr at 2.14–2.28 Å
O ×1; neighbours 3 Zr at 2.04–2.16 Å
O ×1; neighbours 2 Zr at 2.01–2.13 Å, 1 Ce at 2.16 Å
O ×1; neighbours 3 Zr at 2.06–2.17 Å
O ×1; neighbours 3 Zr at 2.06–2.16 Å
O ×1; neighbours 3 Zr at 2.07–2.17 Å
O ×1; neighbours 3 Zr at 2.06–2.19 Å
O ×1; neighbours 4 Zr at 2.15–2.26 Å
Volume 425.8 Å³ per formula unit, formation energy -3136 kcal/mol

Ce5Zr3O16
Space group C222 (No. 21), 48 atoms in the conventional cell
Cell: a = 10.550 Å, b = 10.646 Å, c = 5.321 Å
Ce ×4; neighbours 8 O at 2.27–2.39 Å
Ce ×4; neighbours 8 O at 2.28–2.42 Å
Ce ×2; neighbours 8 O at 2.23–2.43 Å
Zr ×2; neighbours 8 O at 2.08–2.43 Å
Zr ×4; neighbours 8 O at 2.05–2.59 Å
O ×8; neighbours 2 Zr at 2.05–2.43 Å, 2 Ce at 2.31–2.39 Å
O ×8; neighbours 2 Zr at 2.08–2.59 Å, 2 Ce at 2.28 Å
O ×8; neighbours 1 Zr at 2.07 Å, 3 Ce at 2.34–2.43 Å
O ×8; neighbours 3 Ce at 2.23–2.28 Å, 1 Zr at 2.41 Å
Volume 298.8 Å³ per formula unit, formation energy -2085 kcal/mol

CeZrO4
Space group Fd-3m (No. 227), 96 atoms in the conventional cell
Cell: a = 10.459 Å
Ce ×16; neighbours 8 O at 2.26–2.32 Å
Zr ×16; neighbours 8 O at 2.21–2.26 Å
O ×8; neighbours 4 Ce at 2.26 Å
O ×48; neighbours 2 Zr at 2.21 Å, 2 Ce at 2.32 Å
O ×8; neighbours 4 Zr at 2.26 Å
Volume 71.5 Å³ per formula unit, formation energy -518 kcal/mol
Same arrangement of atoms: TbCeO4, KBiF4


Polymorphs of Cl2 (±0.3 kcal/mol)

1) Cmce, 54.5 Å³ per formula unit, relative energy 0.0 kcal/mol; a = 6.069 Å, b = 4.440 Å, c = 8.088 Å
   Cl (0.000, 0.126, 0.398): 1 Cl at 1.99 Å

2) Cmce, 54.7 Å³ per formula unit, relative energy 0.0 kcal/mol; a = 6.059 Å, b = 4.435 Å, c = 8.148 Å
   Cl (0.000, 0.624, 0.102): 1 Cl at 1.99 Å